Crystal structures (computed, from a machine-learned potential, ±0.03 eV per atom)

### RbCr2S4
Space group Pmmn (No. 59), 28 atoms in the conventional cell, origin choice 2
Cell: a = 6.774 Å, b = 15.822 Å, c = 5.881 Å
Rb ×2 at 0.7500 0.7500 0.8657; neighbours 6 S at 3.20–3.32 Å
Rb ×2 at 0.7500 0.2500 0.5246; neighbours 6 S at 3.19–3.30 Å
Cr ×4 at 0.7500 0.0011 0.5063; neighbours 6 S at 2.37–2.38 Å
Cr ×4 at 0.0000 0.0000 0.0000; neighbours 6 S at 2.37–2.39 Å
S ×8 at 0.0001 0.0854 0.3334; neighbours 3 Cr at 2.37 Å, 2 Rb at 3.30–3.32 Å
S ×4 at 0.7500 0.9161 0.1750; neighbours 3 Cr at 2.37–2.39 Å, 1 Rb at 3.20 Å
S ×4 at 0.7500 0.0860 0.8407; neighbours 3 Cr at 2.37–2.38 Å, 1 Rb at 3.19 Å
Volume 157.6 Å³ per formula unit, formation energy -6.87 eV per formula unit

### RbCr2S4
Space group P-1 (No. 2), 7 atoms in the conventional cell
Cell: a = 3.503 Å, b = 5.743 Å, c = 8.246 Å, α = 74.55 °, β = 78.24 °, γ = 87.90 °
Rb ×1 at 0.5000 0.5000 0.0000; neighbours 8 S at 3.22–4.24 Å
Cr ×2 at 0.7259 0.7700 0.4937; neighbours 6 S at 2.34–2.41 Å
S ×2 at 0.3090 0.9811 0.3184; neighbours 3 Cr at 2.34–2.40 Å, 2 Rb at 3.39–4.24 Å
S ×2 at 0.8350 0.4692 0.3408; neighbours 3 Cr at 2.37–2.41 Å, 2 Rb at 3.22 Å
Volume 156.5 Å³ per formula unit, formation energy -6.73 eV per formula unit

### Rb3Cr20Te32
Space group P-1 (No. 2), 55 atoms in the conventional cell
Cell: a = 11.064 Å, b = 11.690 Å, c = 13.556 Å, α = 114.34 °, β = 101.70 °, γ = 101.91 °
Rb ×2 at 0.2734 0.4998 0.7727; neighbours 10 Te at 3.64–4.13 Å, 1 Rb at 4.28 Å
Rb ×1 at 0.0000 0.5000 0.5000; neighbours 10 Te at 3.77–3.99 Å, 2 Rb at 4.28 Å
Cr ×2 at 0.9307 0.0379 0.2644; neighbours 6 Te at 2.69–2.79 Å, 1 Cr at 3.12 Å
Cr ×2 at 0.1811 0.0371 0.5142; neighbours 6 Te at 2.70–2.78 Å, 1 Cr at 3.11 Å
Cr ×2 at 0.4312 0.0375 0.7638; neighbours 6 Te at 2.69–2.78 Å, 1 Cr at 3.12 Å
Cr ×2 at 0.6800 0.0372 0.0137; neighbours 6 Te at 2.69–2.79 Å, 1 Cr at 3.12 Å
Cr ×2 at 0.6333 0.3381 0.6234; neighbours 6 Te at 2.70–2.74 Å
Cr ×2 at 0.8819 0.3379 0.8738; neighbours 6 Te at 2.70–2.75 Å
Cr ×2 at 0.1293 0.3368 0.1239; neighbours 6 Te at 2.69–2.75 Å
Cr ×2 at 0.3811 0.3377 0.3739; neighbours 6 Te at 2.70–2.74 Å
Cr ×2 at 0.1250 0.9999 0.1250; neighbours 6 Te at 2.72–2.76 Å, 2 Cr at 3.12 Å
Cr ×2 at 0.3747 0.0001 0.3752; neighbours 6 Te at 2.71–2.77 Å, 2 Cr at 3.11 Å
Te ×2 at 0.8664 0.2393 0.0225; neighbours 4 Cr at 2.71–2.74 Å, 1 Rb at 4.01 Å
Te ×2 at 0.1176 0.2394 0.2735; neighbours 4 Cr at 2.72–2.74 Å, 1 Rb at 3.99 Å
Te ×2 at 0.3687 0.2403 0.5242; neighbours 4 Cr at 2.72–2.75 Å, 1 Rb at 4.00 Å
Te ×2 at 0.6179 0.2390 0.7722; neighbours 4 Cr at 2.71–2.74 Å
Te ×2 at 0.1039 0.5629 0.2738; neighbours 3 Cr at 2.70 Å, 2 Rb at 3.77–3.96 Å
Te ×2 at 0.3565 0.5631 0.5254; neighbours 3 Cr at 2.70 Å, 2 Rb at 3.78–3.96 Å
Te ×2 at 0.6102 0.5642 0.7745; neighbours 3 Cr at 2.69 Å, 1 Rb at 3.64 Å
Te ×2 at 0.8568 0.5642 0.0223; neighbours 3 Cr at 2.69 Å, 1 Rb at 3.64 Å
Te ×2 at 0.6433 0.0989 0.4734; neighbours 5 Cr at 2.74–2.78 Å
Te ×2 at 0.8936 0.0990 0.7236; neighbours 5 Cr at 2.75–2.78 Å
Te ×2 at 0.1431 0.0991 0.9734; neighbours 5 Cr at 2.75–2.79 Å
Te ×2 at 0.3930 0.0992 0.2235; neighbours 5 Cr at 2.74–2.78 Å
Te ×2 at 0.7527 0.1613 0.2444; neighbours 3 Cr at 2.70 Å, 2 Rb at 3.94–4.13 Å
Te ×2 at 0.0039 0.1613 0.4953; neighbours 3 Cr at 2.70 Å, 2 Rb at 3.94–4.12 Å
Te ×2 at 0.2532 0.1597 0.7447; neighbours 3 Cr at 2.69 Å, 1 Rb at 3.79 Å
Te ×2 at 0.5023 0.1602 0.9937; neighbours 3 Cr at 2.69 Å, 1 Rb at 3.79 Å
Volume 1479.4 Å³ per formula unit, formation energy -24.56 eV per formula unit

### RbCr5Te8
Space group C2/m (No. 12), 28 atoms in the conventional cell
Cell: a = 20.261 Å, b = 3.940 Å, c = 9.595 Å, β = 104.60 °
Rb ×2 at 0.0000 0.5000 0.5000; neighbours 10 Te at 3.74–3.98 Å, 2 Rb at 3.94 Å
Cr ×2 at 0.5000 0.5000 0.0000; neighbours 6 Te at 2.70 Å
Cr ×4 at 0.1591 0.5000 0.9856; neighbours 6 Te at 2.69–2.82 Å, 1 Cr at 3.20 Å
Cr ×4 at 0.2042 0.5000 0.3306; neighbours 6 Te at 2.69–2.78 Å, 1 Cr at 3.20 Å
Te ×4 at 0.0730 0.5000 0.1617; neighbours 4 Cr at 2.70–2.74 Å, 1 Rb at 3.89 Å
Te ×4 at 0.0870 0.0000 0.8258; neighbours 3 Cr at 2.69–2.72 Å, 2 Rb at 3.74 Å
Te ×4 at 0.1695 0.0000 0.4923; neighbours 3 Cr at 2.69–2.71 Å, 2 Rb at 3.98 Å
Te ×4 at 0.2403 0.0000 0.1583; neighbours 5 Cr at 2.74–2.82 Å
Volume 370.6 Å³ per formula unit, formation energy -6.76 eV per formula unit